# Relaxed crystal structures (computed, ±0.05 eV/atom)

CoPdP
Space group P4/nmm (No. 129), 6 atoms in the conventional cell, origin choice 2
Cell: a = 3.569 Å, c = 5.824 Å
Co ×2 at 0.7500 0.2500 0.0000; neighbours 4 P at 2.21 Å, 4 Co at 2.52 Å, 4 Pd at 2.84 Å
P ×2 at 0.7500 0.7500 0.7749; neighbours 4 Co at 2.21 Å, 5 Pd at 2.31–2.68 Å
Pd ×2 at 0.7500 0.7500 0.3790; neighbours 5 P at 2.31–2.68 Å, 4 Co at 2.84 Å, 4 Pd at 2.89 Å
Volume 37.1 Å³ per formula unit, formation energy -0.599 eV/atom

---

CdCuSe2O6
Space group P2_1/c (No. 14), 40 atoms in the conventional cell
Cell: a = 7.478 Å, b = 10.306 Å, c = 7.230 Å, β = 94.05 °
Cd ×4 at 0.7394 0.0492 0.5168; neighbours 6 O at 2.26–2.61 Å
Cu ×4 at 0.6835 0.0819 0.9765; neighbours 5 O at 1.92–2.36 Å
Se ×4 at 0.9454 0.8937 0.1971; neighbours 3 O at 1.68–1.72 Å
Se ×4 at 0.4316 0.2222 0.2512; neighbours 3 O at 1.69–1.71 Å
O ×4 at 0.1305 0.9886 0.1681; neighbours 1 Se at 1.72 Å, 1 Cu at 1.94 Å, 1 Cd at 2.44 Å
O ×4 at 0.9858 0.8616 0.4240; neighbours 1 Se at 1.68 Å, 1 Cd at 2.26 Å
O ×4 at 0.7854 0.0117 0.2140; neighbours 1 Se at 1.72 Å, 1 Cu at 1.97 Å, 1 Cd at 2.27 Å
O ×4 at 0.4549 0.1222 0.0685; neighbours 1 Se at 1.69 Å, 2 Cu at 1.92–2.36 Å
O ×4 at 0.6387 0.2931 0.2715; neighbours 1 Se at 1.71 Å, 1 Cu at 1.97 Å, 1 Cd at 2.61 Å
O ×4 at 0.4542 0.1144 0.4289; neighbours 1 Se at 1.70 Å, 2 Cd at 2.27 Å
Volume 138.9 Å³ per formula unit, formation energy -1.065 eV/atom

# Relaxed crystal structures (±0.7 kcal/mol per atom)

Ge5F12
Space group P2_1/c (No. 14), 34 atoms in the conventional cell
Cell: a = 8.429 Å, b = 7.620 Å, c = 7.834 Å, β = 93.57 °
Ge ×4 at 0.7980 0.5604 0.3751; neighbours 3 F at 1.81–2.11 Å
Ge ×2 at 0.0000 0.0000 0.5000; neighbours 6 F at 1.75–1.83 Å
Ge ×4 at 0.6073 0.1353 0.3270; neighbours 2 F at 1.79–1.94 Å
F ×4 at 0.6666 0.0685 0.1212; neighbours 1 Ge at 1.79 Å
F ×4 at 0.9550 0.8581 0.3286; neighbours 1 Ge at 1.75 Å
F ×4 at 0.8612 0.1575 0.4062; neighbours 1 Ge at 1.80 Å
F ×4 at 0.6305 0.7930 0.8349; neighbours 1 Ge at 1.81 Å
F ×4 at 0.6529 0.1234 0.7697; neighbours 2 Ge at 1.94–2.00 Å
F ×4 at 0.8395 0.9025 0.6145; neighbours 2 Ge at 1.83–2.11 Å
Volume 251.1 Å³ per formula unit, formation energy -906 kcal/mol

La3FeWS3O6
Space group P6_3/m (No. 176), 28 atoms in the conventional cell
Cell: a = 9.413 Å, c = 5.494 Å
La ×6 at 0.0909 0.6829 0.2500; neighbours 6 O at 2.43–2.69 Å, 4 S at 2.99–3.13 Å
Fe ×2 at 0.0000 0.0000 0.5000; neighbours 6 S at 2.43 Å
W ×2 at 0.6667 0.3333 0.2500; neighbours 6 O at 1.93 Å
S ×6 at 0.1857 0.2321 0.7500; neighbours 2 Fe at 2.43 Å, 4 La at 2.99–3.13 Å
O ×12 at 0.1634 0.5265 0.9753; neighbours 1 W at 1.93 Å, 3 La at 2.43–2.69 Å
Volume 210.8 Å³ per formula unit, formation energy -866 kcal/mol
Same arrangement of atoms: CoLa3WS3O6